Relaxed crystal structures (calculated, ±1.2 kcal/mol per atom)

MgTb2Ti2S2O5
Space group P4mm (No. 99), 12 atoms in the conventional cell
Cell: a = 3.796 Å, c = 13.766 Å
Tb ×1 at 0.5000 0.5000 0.7123
Tb ×1 at 0.0000 0.0000 0.4333
Mg ×1 at 0.5000 0.5000 0.2082
Ti ×1 at 0.0000 0.0000 0.8529
Ti ×1 at 0.0000 0.0000 0.1163
S ×1 at 0.0000 0.0000 0.6222
S ×1 at 0.5000 0.5000 0.3972
O ×2 at 0.0000 0.5000 0.8072
O ×2 at 0.0000 0.5000 0.1701
O ×1 at 0.0000 0.0000 0.9808
Volume 198.3 Å³ per formula unit, formation energy -797 kcal/mol

MgGa2
Space group C2/m (No. 12), 12 atoms in the conventional cell
Cell: a = 15.022 Å, b = 3.104 Å, c = 4.931 Å, β = 105.13 °
Mg ×4 at 0.0734 0.5000 0.8011
Ga ×4 at 0.4000 0.5000 0.6803
Ga ×4 at 0.2473 0.0000 0.7641
Volume 55.5 Å³ per formula unit, formation energy -6 kcal/mol

Na14Ca2Ti6Si9S3O48
Space group P1 (No. 1), 246 atoms in the conventional cell
Cell: a = 8.951 Å, b = 15.437 Å, c = 21.622 Å, α = 90.08 °, β = 90.03 °, γ = 90.05 °
Na: neighbours 6 to 9 O at 2.25–3.05 Å
Ca: neighbours 6 O at 2.15–2.45 Å
Ti: neighbours 6 O at 1.76–2.51 Å
Si: neighbours 4 O at 1.57–1.73 Å
S: neighbours 4 O at 1.45–1.51 Å
O: neighbours 0 to 1 Si at 1.57–1.73 Å, 0 to 1 Ti at 1.76–2.51 Å, 0 to 3 Na at 2.25–3.05 Å, 0 to 1 S at 1.45–1.51 Å, 0 to 1 Ca at 2.15–2.45 Å
Volume 995.8 Å³ per formula unit, formation energy -5165 kcal/mol

K2PtWP4ClO10
Space group P-1 (No. 2), 38 atoms in the conventional cell
Cell: a = 7.485 Å, b = 8.847 Å, c = 9.892 Å, α = 108.46 °, β = 96.83 °, γ = 113.32 °
K ×2 at 0.1413 0.8816 0.1410
K ×2 at 0.3635 0.2564 0.9938
P ×2 at 0.9166 0.7474 0.4443
P ×2 at 0.1019 0.8301 0.7418
P ×2 at 0.4043 0.6787 0.6078
P ×2 at 0.7681 0.4523 0.7032
Pt ×2 at 0.0848 0.5402 0.6433
W ×2 at 0.3996 0.0499 0.5793
Cl ×2 at 0.1966 0.5537 0.8894
O ×2 at 0.7861 0.5856 0.8447
O ×2 at 0.3008 0.9820 0.7394
O ×2 at 0.7451 0.7749 0.3747
O ×2 at 0.9307 0.8235 0.6187
O ×2 at 0.1273 0.8787 0.4348
O ×2 at 0.6459 0.2633 0.7118
O ×2 at 0.0770 0.9090 0.8904
O ×2 at 0.6090 0.4347 0.5604
O ×2 at 0.4941 0.8742 0.5847
O ×2 at 0.4279 0.2780 0.2694
Volume 273.8 Å³ per formula unit, formation energy -860 kcal/mol

AgCaAsO4
Space group Cmcm (No. 63), 28 atoms in the conventional cell
Cell: a = 5.812 Å, b = 9.378 Å, c = 7.033 Å
Ca ×4 at 0.5000 0.0000 0.5000
Ag ×4 at 0.0000 0.1838 0.7500
As ×4 at 0.0000 0.8467 0.7500
O ×8 at 0.0000 0.7416 0.5581
O ×8 at 0.2337 0.9558 0.7500
Volume 95.8 Å³ per formula unit, formation energy -316 kcal/mol

Na3ZnZr3P5SO24
Space group P1 (No. 1), 111 atoms in the conventional cell
Cell: a = 8.816 Å, b = 8.829 Å, c = 22.385 Å, α = 90.17 °, β = 90.11 °, γ = 119.91 °
Na: neighbours 5 to 8 O at 2.23–3.05 Å
Zr: neighbours 6 O at 1.98–2.19 Å
Zn: neighbours 5 to 6 O at 1.95–2.23 Å
P: neighbours 4 O at 1.48–1.56 Å
S: neighbours 4 O at 1.43–1.51 Å
O: neighbours 0 to 1 P at 1.48–1.56 Å, 0 to 1 Zn at 1.95–2.23 Å, 0 to 2 Na at 2.23–3.05 Å, 0 to 1 S at 1.43–1.51 Å, 0 to 1 Zr at 1.98–2.19 Å
Volume 503.4 Å³ per formula unit, formation energy -2354 kcal/mol